Relaxed crystal structure (calculated, ±0.7 kcal/mol per atom)

### NdCrO3
Space group Pnma (No. 62), 20 atoms in the conventional cell
Cell: a = 5.499 Å, b = 7.657 Å, c = 5.387 Å
Nd ×4 at 0.9513 0.2500 0.4898
Cr ×4 at 0.5000 0.0000 0.5000
O ×8 at 0.7935 0.9555 0.7052
O ×4 at 0.4782 0.7500 0.4158
Volume 56.7 Å³ per formula unit, formation energy -364 kcal/mol